Crystal structures of Na2BaMgP2O8 (calculated, machine-learned potential, ±2 kcal/mol)

1) P-3m1, 168.2 Å³ per formula unit, relative energy 1.9 kcal/mol; a = 5.302 Å, c = 6.909 Å
   Ba (0.000, 0.000, 0.500): 12 O at 2.74–3.06 Å
   Na (0.333, 0.667, 0.177): 10 O at 2.37–2.86 Å
   Mg (0.000, 0.000, 0.000): 6 O at 2.05 Å
   P (0.333, 0.667, 0.740): 4 O at 1.52–1.54 Å
   O (0.333, 0.667, 0.520): 1 P at 1.52 Å, 1 Na at 2.37 Å, 3 Ba at 3.06 Å
   O (0.823, 0.646, 0.180): 1 P at 1.54 Å, 1 Mg at 2.05 Å, 3 Na at 2.65–2.86 Å, 1 Ba at 2.74 Å
2) P-3, 167.1 Å³ per formula unit, relative energy 0.0 kcal/mol; a = 5.273 Å, c = 6.941 Å
   Ba (0.000, 0.000, 0.500): 12 O at 2.77–3.05 Å
   Na (0.667, 0.333, 0.179): 10 O at 2.37–2.90 Å
   Mg (0.000, 0.000, 0.000): 6 O at 2.06 Å
   P (0.333, 0.667, 0.257): 4 O at 1.52–1.54 Å
   O (0.644, 0.771, 0.179): 1 P at 1.54 Å, 1 Mg at 2.06 Å, 3 Na at 2.37–2.90 Å, 1 Ba at 2.77 Å
   O (0.333, 0.667, 0.476): 1 P at 1.52 Å, 1 Na at 2.39 Å, 3 Ba at 3.05 Å

---

Crystal structures of Na2BaPb (±7 meV/atom)

A) P-1, 122.2 Å³ per formula unit, energy above the lowest 0 meV/atom; a = 5.557 Å, b = 5.565 Å, c = 5.569 Å, α = 119.9 °, β = 90.0 °, γ = 119.9 °
   Ba (0.500, 0.000, 0.000): 8 Na at 3.41 Å, 6 Pb at 3.93–3.95 Å
   Na (0.250, 0.501, 0.251): 4 Pb at 3.40–3.42 Å, 4 Ba at 3.41 Å, 6 Na at 3.93–3.95 Å
   Pb (0.000, 0.000, 0.500): 8 Na at 3.40–3.42 Å, 6 Ba at 3.93–3.95 Å

B) Fm-3m, 122.0 Å³ per formula unit, energy above the lowest 0 meV/atom; a = 7.873 Å
   Ba (0.000, 0.000, 0.000): 8 Na at 3.41 Å, 6 Pb at 3.94 Å
   Na (0.750, 0.250, 0.250): 4 Ba at 3.41 Å, 4 Pb at 3.41 Å, 6 Na at 3.94 Å
   Pb (0.000, 0.000, 0.500): 8 Na at 3.41 Å, 6 Ba at 3.94 Å

---

Crystal structures of Na2Be2O3

a) P2_1/c, 91.8 Å³ per formula unit, energy above the lowest 110 meV/atom; a = 4.921 Å, b = 6.888 Å, c = 5.713 Å, β = 108.6 °
   Na (0.257, 0.366, 0.388): 5 O at 2.23–2.98 Å
   Be (0.298, 0.520, 0.990): 3 O at 1.49–1.57 Å
   O (0.000, 0.500, 0.000): 2 Be at 1.49 Å, 4 Na at 2.36–2.98 Å
   O (0.422, 0.058, 0.289): 2 Be at 1.56 Å, 3 Na at 2.23–2.50 Å

b) P2_1/c, 62.0 Å³ per formula unit, energy above the lowest 0 meV/atom; a = 4.887 Å, b = 5.203 Å, c = 5.303 Å, β = 113.2 °
   Na (0.689, 0.375, 0.928): 7 O at 2.19–2.91 Å
   Be (0.831, 0.602, 0.571): 4 O at 1.60–1.75 Å
   O (0.500, 0.500, 0.500): 2 Be at 1.60 Å, 4 Na at 2.19–2.25 Å
   O (0.912, 0.853, 0.792): 3 Be at 1.69–1.75 Å, 5 Na at 2.27–2.91 Å

---

Crystal structures of Na2BeSi2O6 (±1.7 kcal/mol)

a) Fdd2, 125.7 Å³ per formula unit, relative energy 0.0 kcal/mol; a = 6.836 Å, b = 21.003 Å, c = 21.003 Å
   Na: 5 to 8 O at 2.24–2.88 Å
   Be: 4 O at 1.62–1.65 Å
   Si: 4 O at 1.59–1.66 Å
   O: 1 to 2 Si at 1.59–1.66 Å, 0 to 1 Be at 1.62–1.65 Å, 2 Na at 2.24–2.88 Å

b) Cc, 126.6 Å³ per formula unit, relative energy 6.4 kcal/mol; a = 20.794 Å, b = 6.943 Å, c = 14.792 Å, β = 134.6 °
   Na: 6 to 7 O at 2.23–3.04 Å
   Be: 4 O at 1.60–1.66 Å
   Si: 4 O at 1.58–1.67 Å
   O: 1 to 2 Si at 1.58–1.67 Å, 0 to 1 Be at 1.60–1.66 Å, 2 to 3 Na at 2.23–3.04 Å

---

Crystal structures of Na2BeSiO4 (±1.2 kcal/mol)

A) P2_1/c, 85.1 Å³ per formula unit, relative energy 0.0 kcal/mol
   Na: 6 O at 2.29–2.66 Å
   Be: 4 O at 1.60–1.67 Å
   Si: 4 O at 1.61–1.64 Å
   O: 1 Si at 1.61–1.64 Å, 0 to 2 Be at 1.60–1.67 Å, 1 to 5 Na at 2.29–2.66 Å
B) Pca2_1, 82.5 Å³ per formula unit, relative energy 1.8 kcal/mol
   Na: 5 to 9 O at 2.23–2.98 Å
   Be: 4 O at 1.63–1.65 Å
   Si: 4 O at 1.62 Å
   O: 1 Si at 1.62 Å, 1 Be at 1.63–1.65 Å, 3 to 4 Na at 2.23–2.98 Å
C) Pca2_1, 84.2 Å³ per formula unit, relative energy 21.1 kcal/mol
   Na: 6 to 7 O at 2.23–3.00 Å
   Be: 4 O at 1.56–1.79 Å
   Si: 4 O at 1.59–1.68 Å
   O: 0 to 2 Si at 1.59–1.68 Å, 0 to 2 Be at 1.56–1.79 Å, 3 to 4 Na at 2.23–3.00 Å

---

Crystal structures of Na2BiO3 (±0.9 kcal/mol)

A) Fdd2, 81.3 Å³ per formula unit, relative energy 3.2 kcal/mol; a = 6.694 Å, b = 9.601 Å, c = 20.250 Å
   Na: 6 O at 2.36–2.70 Å
   Bi: 6 O at 2.11–2.38 Å
   O: 2 Bi at 2.11–2.38 Å, 4 Na at 2.36–2.70 Å

B) C2, 81.6 Å³ per formula unit, relative energy 3.2 kcal/mol; a = 5.866 Å, b = 10.166 Å, c = 5.825 Å, β = 110.0 °
   Na: 6 O at 2.36–2.70 Å
   Bi: 6 O at 2.11–2.39 Å
   O: 2 Bi at 2.11–2.39 Å, 4 Na at 2.36–2.70 Å

C) C2, 80.2 Å³ per formula unit, relative energy 0.0 kcal/mol; a = 5.904 Å, b = 10.050 Å, c = 5.755 Å, β = 110.0 °
   Na: 6 O at 2.35–2.61 Å
   Bi: 6 O at 2.06–2.64 Å
   O: 2 Bi at 2.06–2.64 Å, 4 Na at 2.35–2.61 Å

D) P2_1, 81.6 Å³ per formula unit, relative energy 7.2 kcal/mol; a = 6.798 Å, b = 4.769 Å, c = 10.070 Å, β = 91.0 °
   Na: 6 O at 2.30–2.70 Å
   Bi: 6 O at 2.02–2.88 Å
   O: 1 to 3 Bi at 2.02–2.88 Å, 3 to 5 Na at 2.30–2.70 Å